Crystal structure (calculated, from a machine-learned potential, ±0.03 eV/atom)

CsCdPrSe3
Space group Cmcm (No. 63), 24 atoms in the conventional cell
Cell: a = 4.341 Å, b = 15.668 Å, c = 11.307 Å
Cs ×4 at 0.5000 0.2571 0.7500
Pr ×4 at 0.5000 0.0000 0.0000
Cd ×4 at 0.5000 0.4601 0.2500
Se ×8 at 0.5000 0.3765 0.0517
Se ×4 at 0.5000 0.0613 0.2500
Volume 192.2 Å³ per formula unit, formation energy -1.602 eV/atom